Lowest-energy products of mixtures of solids, 0 K (calculated, machine-learned potential)

UCl6 + 3 Mg -> U + 3 MgCl2   -838 ± 19 kJ/mol
HfS2 + SnS -> HfSnS3   -7 ± 11 kJ/mol
PmN + Zn: no products of lower energy found
3 WO2 + 2 Tm2O3 -> W + 2 Tm2WO6   -170 ± 40 kJ/mol
Er2O3 + Mo: no products of lower energy found
CoO + 2 EuO -> Co + Eu2O3   -242 ± 11 kJ/mol
2 RuF3 + 3 Zn -> 2 Ru + 3 ZnF2   -1045 ± 20 kJ/mol
2 ReF7 + 7 Ca -> 2 Re + 7 CaF2   -5655 ± 40 kJ/mol


4 UCl6 + 3 Pa ⟶ 3 PaCl4 + 4 UCl3
Formation energies (eV): UCl6 -11.323; Pa 0.000; PaCl4 -11.098; UCl3 -9.163.
ΔE = 3×(-11.098) + 4×(-9.163) − 4×(-11.323) − 3×(0.000) ≈ -24.65 ± 0.6 eV

BeO + Cd: no products of lower energy found

SrS + OsS2: no products of lower energy found